Relaxed crystal structure (computed, ±0.03 eV/atom)

Tl4CaNi4O12
Space group P1 (No. 1), 21 atoms in the conventional cell
Cell: a = 5.268 Å, b = 6.024 Å, c = 8.033 Å, α = 84.67 °, β = 88.51 °, γ = 88.48 °
Ca ×1 at 0.9868 0.3726 0.4563; neighbours 6 O at 2.23–2.48 Å
Tl ×1 at 0.4973 0.5365 0.7621; neighbours 7 O at 2.14–3.14 Å
Tl ×1 at 0.9915 0.8576 0.2236; neighbours 7 O at 2.09–3.10 Å
Tl ×1 at 0.4966 0.3229 0.1899; neighbours 6 O at 2.12–2.42 Å
Tl ×1 at 0.0178 0.0808 0.8092; neighbours 6 O at 2.20–2.33 Å
Ni ×1 at 0.5157 0.8994 0.9840; neighbours 5 O at 2.03–2.12 Å
Ni ×1 at 0.4796 0.9112 0.4779; neighbours 6 O at 1.87–2.30 Å
Ni ×1 at 0.9887 0.7541 0.6301; neighbours 5 O at 1.98–2.09 Å
Ni ×1 at 0.0062 0.4758 0.9786; neighbours 5 O at 1.83–2.03 Å
O ×1 at 0.3093 0.6350 0.5331; neighbours 2 Ni at 1.92–1.99 Å, 1 Tl at 2.14 Å, 1 Ca at 2.48 Å
O ×1 at 0.2994 0.2903 0.9287; neighbours 1 Ni at 1.94 Å, 3 Tl at 2.17–2.39 Å
O ×1 at 0.6345 0.1855 0.4237; neighbours 1 Ni at 1.87 Å, 1 Tl at 2.12 Å, 1 Ca at 2.23 Å
O ×1 at 0.1661 0.0437 0.5485; neighbours 2 Ni at 1.91–2.05 Å, 1 Ca at 2.24 Å, 2 Tl at 2.24–3.10 Å
O ×1 at 0.1974 0.7558 0.8970; neighbours 2 Ni at 2.03–2.07 Å, 3 Tl at 2.21–2.92 Å
O ×1 at 0.6630 0.8929 0.7361; neighbours 3 Ni at 2.09–2.30 Å, 2 Tl at 2.33 Å
O ×1 at 0.8003 0.0968 0.0451; neighbours 1 Ni at 2.04 Å, 3 Tl at 2.18–2.42 Å
O ×1 at 0.3716 0.9504 0.2166; neighbours 2 Ni at 2.04–2.18 Å, 2 Tl at 2.09–2.34 Å
O ×1 at 0.1122 0.4825 0.1936; neighbours 1 Ni at 1.83 Å, 2 Tl at 2.22–2.36 Å, 1 Ca at 2.24 Å
O ×1 at 0.6919 0.5988 0.0406; neighbours 2 Ni at 1.87–2.03 Å, 3 Tl at 2.22–2.78 Å
O ×1 at 0.8988 0.4462 0.7506; neighbours 2 Ni at 1.96–2.07 Å, 2 Tl at 2.17–2.28 Å, 1 Ca at 2.47 Å
O ×1 at 0.7754 0.7326 0.4330; neighbours 2 Ni at 1.92–1.98 Å, 2 Tl at 2.10–3.14 Å, 1 Ca at 2.41 Å
Volume 253.7 Å³ per formula unit, formation energy −1.080 eV/atom


Relaxed crystal structures (±0.05 eV per atom)

### MgAlSbO4
Space group P1 (No. 1), 7 atoms in the conventional cell
Cell: a = 3.259 Å, b = 4.937 Å, c = 5.584 Å, α = 85.30 °, β = 87.79 °, γ = 84.01 °
Mg ×1 at 0.1431 0.0240 0.5497; neighbours 5 O at 1.99–2.11 Å
Al ×1 at 0.6214 0.5161 0.5091; neighbours 5 O at 1.81–1.95 Å
Sb ×1 at 0.8836 0.0157 0.0516; neighbours 3 O at 1.95–2.19 Å
O ×1 at 0.0907 0.6265 0.6151; neighbours 2 Al at 1.81–1.85 Å, 1 Mg at 1.99 Å
O ×1 at 0.6033 0.1803 0.7123; neighbours 1 Al at 1.94 Å, 2 Mg at 2.03–2.05 Å, 1 Sb at 2.19 Å
O ×1 at 0.5095 0.8378 0.2861; neighbours 1 Al at 1.95 Å, 1 Sb at 1.97 Å, 1 Mg at 2.07 Å
O ×1 at 0.8775 0.2996 0.2762; neighbours 1 Al at 1.87 Å, 1 Sb at 1.95 Å, 1 Mg at 2.11 Å
Volume 89.0 Å³ per formula unit, formation energy -16.21 eV per formula unit

---

### Rb2AgSbBr6
Space group Fm-3m (No. 225), 40 atoms in the conventional cell
Cell: a = 11.029 Å
Rb ×8 at 0.7500 0.7500 0.2500; neighbours 12 Br at 3.90 Å
Ag ×4 at 0.0000 0.5000 0.5000; neighbours 6 Br at 2.76 Å
Sb ×4 at 0.5000 0.0000 0.0000; neighbours 6 Br at 2.76 Å
Br ×24 at 0.7499 0.5000 0.5000; neighbours 1 Sb at 2.76 Å, 1 Ag at 2.76 Å, 4 Rb at 3.90 Å
Volume 335.4 Å³ per formula unit, formation energy -11.57 eV per formula unit
Same arrangement of atoms: K2CuErCl6, Rb2LiBiI6, Cs2InAuI6, Rb2AgEuCl6

---

### Mn3OF5
Space group Cm (No. 8), 36 atoms in the conventional cell
Cell: a = 6.585 Å, b = 6.828 Å, c = 9.713 Å, β = 91.07 °
Mn ×2 at 0.9696 0.0000 0.6638; neighbours 1 O at 1.98 Å, 5 F at 2.06–2.20 Å
Mn ×2 at 0.0318 0.0000 0.3389; neighbours 1 O at 1.81 Å, 5 F at 1.99–2.04 Å
Mn ×2 at 0.0003 0.0000 0.0017; neighbours 6 F at 2.03–2.14 Å
Mn ×2 at 0.5056 0.0000 0.8234; neighbours 1 O at 2.06 Å, 5 F at 2.09–2.17 Å
Mn ×2 at 0.4940 0.0000 0.5024; neighbours 2 O at 1.79–1.94 Å, 4 F at 2.04–2.25 Å
Mn ×2 at 0.4954 0.0000 0.1770; neighbours 1 O at 2.08 Å, 5 F at 2.10–2.18 Å
O ×2 at 0.3060 0.0000 0.3456; neighbours 3 Mn at 1.81–2.08 Å
O ×2 at 0.6698 0.0000 0.6455; neighbours 3 Mn at 1.79–2.06 Å
F ×4 at 0.5058 0.2974 0.4899; neighbours 3 Mn at 2.03–2.20 Å
F ×4 at 0.5156 0.3091 0.1769; neighbours 3 Mn at 2.04–2.14 Å
F ×4 at 0.4859 0.3055 0.8342; neighbours 3 Mn at 2.09–2.12 Å
F ×2 at 0.2823 0.0000 0.6558; neighbours 3 Mn at 2.06–2.17 Å
F ×2 at 0.3091 0.0000 0.9987; neighbours 3 Mn at 2.03–2.16 Å
F ×2 at 0.7301 0.0000 0.3379; neighbours 3 Mn at 1.99–2.25 Å
F ×2 at 0.6914 0.0000 0.0071; neighbours 3 Mn at 2.04–2.14 Å
Volume 109.1 Å³ per formula unit, formation energy -24.56 eV per formula unit

---

### ScPdZn2
Space group Fm-3m (No. 225), 16 atoms in the conventional cell
Cell: a = 6.275 Å
Sc ×4 at 0.0000 0.5000 0.0000; neighbours 8 Zn at 2.72 Å, 6 Pd at 3.14 Å
Zn ×8 at 0.7500 0.2500 0.2500; neighbours 4 Pd at 2.72 Å, 4 Sc at 2.72 Å
Pd ×4 at 0.0000 0.0000 0.0000; neighbours 8 Zn at 2.72 Å, 6 Sc at 3.14 Å
Volume 61.8 Å³ per formula unit, formation energy -2.18 eV per formula unit
Same arrangement of atoms: CaScHg2, YbTmPt2, ScHfNi2, Mg2AcEu